Crystal structures of Li9Co2O8 (computed, from a machine-learned potential, ±12 kJ/mol)

A) Pca2_1, 186.5 Å³ per formula unit, energy above the lowest 0.0 kJ/mol; a = 9.115 Å, b = 9.140 Å, c = 8.955 Å
   Li: 4 O at 1.87–2.22 Å
   Co: 4 O at 1.77–1.90 Å
   O: 1 Co at 1.77–1.90 Å, 4 to 5 Li at 1.87–2.22 Å

B) P2/m, 178.8 Å³ per formula unit, energy above the lowest 25.3 kJ/mol; a = 6.630 Å, b = 7.104 Å, c = 7.594 Å, β = 90.2 °
   Li: 4 to 5 O at 1.87–2.33 Å
   Co: 4 O at 1.78–1.87 Å
   O: 1 Co at 1.78–1.87 Å, 4 to 5 Li at 1.87–2.33 Å

C) C2, 183.3 Å³ per formula unit, energy above the lowest 101.8 kJ/mol; a = 8.922 Å, b = 8.826 Å, c = 4.657 Å, β = 91.1 °
   Li: 4 O at 1.87–2.17 Å
   Co: 4 O at 1.79–1.89 Å
   O: 1 Co at 1.79–1.89 Å, 4 to 5 Li at 1.87–2.17 Å